Relaxed crystal structures (calculated, ±0.07 eV per atom)

Rb2AgVS4
Space group Fddd (No. 70), 64 atoms in the conventional cell, origin choice 2
Cell: a = 5.778 Å, b = 13.211 Å, c = 22.815 Å
Rb ×16 at 0.8750 0.3750 0.0558
V ×8 at 0.3750 0.3750 0.3750
Ag ×8 at 0.3750 0.8750 0.3750
S ×32 at 0.0794 0.2765 0.9313
Volume 217.7 Å³ per formula unit, formation energy -8.39 eV per formula unit

---

HfMnIr2
Space group Fm-3m (No. 225), 16 atoms in the conventional cell
Cell: a = 6.310 Å
Hf ×4 at 0.5000 0.0000 0.0000
Mn ×4 at 0.0000 0.0000 0.0000
Ir ×8 at 0.2500 0.7500 0.2500
Volume 62.8 Å³ per formula unit, formation energy -2.88 eV per formula unit

---

NaCeS2
Space group P4/mmm (No. 123), 4 atoms in the conventional cell
Cell: a = 4.117 Å, c = 5.570 Å
Na ×1 at 0.0000 0.0000 0.0000
Ce ×1 at 0.5000 0.5000 0.5000
S ×1 at 0.0000 0.0000 0.5000
S ×1 at 0.5000 0.5000 0.0000
Volume 94.4 Å³ per formula unit, formation energy -8.07 eV per formula unit

---

TiP
Space group P6_3/mmc (No. 194), 8 atoms in the conventional cell
Cell: a = 3.489 Å, c = 11.647 Å
Ti ×4 at 0.3333 0.6667 0.3831
P ×2 at 0.6667 0.3333 0.2500
P ×2 at 0.0000 0.0000 0.5000
Volume 30.7 Å³ per formula unit, formation energy -2.49 eV per formula unit

---

NpB4H16
Space group P4_2/nmc (No. 137), 42 atoms in the conventional cell, origin choice 2
Cell: a = 8.458 Å, c = 5.844 Å
Np ×2 at 0.2500 0.7500 0.7500
B ×8 at 0.4847 0.7500 0.9971
H ×8 at 0.5977 0.7500 0.1173
H ×8 at 0.5137 0.7500 0.7873
H ×16 at 0.3949 0.8663 0.0230
Volume 209.0 Å³ per formula unit, formation energy -3.16 eV per formula unit

---

CsYMnSe3
Space group Cmcm (No. 63), 24 atoms in the conventional cell
Cell: a = 4.187 Å, b = 15.708 Å, c = 10.997 Å
Cs ×4 at 0.5000 0.2401 0.7500
Y ×4 at 0.0000 0.0000 0.5000
Mn ×4 at 0.0000 0.4591 0.7500
Se ×8 at 0.0000 0.3803 0.5527
Se ×4 at 0.0000 0.0547 0.7500
Volume 180.8 Å³ per formula unit, formation energy -10.27 eV per formula unit

---

ZnPb4TiNb2O12
Space group Pm (No. 6), 20 atoms in the conventional cell
Cell: a = 3.937 Å, b = 16.284 Å, c = 4.138 Å, β = 90.10 °
Ti ×1 at 0.5040 0.0000 0.5292
Nb ×2 at 0.4967 0.7527 0.5336
Zn ×1 at 0.4858 0.5000 0.5300
Pb ×2 at 0.9485 0.6010 0.0688
Pb ×2 at 0.9994 0.1175 0.0795
O ×2 at 0.5093 0.8815 0.4436
O ×2 at 0.5194 0.3599 0.4722
O ×2 at 0.5063 0.7600 0.9757
O ×1 at 0.5295 0.5000 0.0036
O ×1 at 0.5075 0.0000 0.9545
O ×2 at 0.0060 0.7657 0.4651
O ×1 at 0.9961 0.5000 0.4579
O ×1 at 0.0070 0.0000 0.4474
Volume 265.3 Å³ per formula unit, formation energy -43.18 eV per formula unit

---

LiFeF3
Space group P2_1/c (No. 14), 40 atoms in the conventional cell
Cell: a = 9.961 Å, b = 8.862 Å, c = 5.543 Å, β = 105.26 °
Li ×4 at 0.9564 0.8322 0.7564
Li ×4 at 0.5630 0.6655 0.8487
Fe ×4 at 0.7412 0.9657 0.9391
Fe ×4 at 0.7411 0.3446 0.9407
F ×4 at 0.8910 0.8165 0.0371
F ×4 at 0.8516 0.0079 0.6656
F ×4 at 0.8479 0.3416 0.6584
F ×4 at 0.6375 0.5084 0.7035
F ×4 at 0.6381 0.1674 0.7414
F ×4 at 0.6057 0.8340 0.6925
Volume 59.0 Å³ per formula unit, formation energy -13.53 eV per formula unit

---

Relaxed crystal structures (±5 kJ/mol per atom)

### MgPrAg2
Space group Fm-3m (No. 225), 16 atoms in the conventional cell
Cell: a = 7.096 Å
Pr ×4; neighbours 8 Ag at 3.07 Å, 6 Mg at 3.55 Å, 12 Pr at 5.02 Å
Mg ×4; neighbours 8 Ag at 3.07 Å, 6 Pr at 3.55 Å
Ag ×8; neighbours 4 Mg at 3.07 Å, 4 Pr at 3.07 Å, 6 Ag at 3.55 Å
Volume 89.3 Å³ per formula unit, formation energy -93 kJ/mol

### ZnTi3P4O14
Space group Pc (No. 7), 44 atoms in the conventional cell
Cell: a = 7.659 Å, b = 7.895 Å, c = 9.659 Å, β = 112.90 °
Ti ×2; neighbours 6 O at 2.08–2.39 Å
Ti ×2; neighbours 6 O at 1.95–2.23 Å
Ti ×2; neighbours 6 O at 2.00–2.11 Å
Zn ×2
P ×2; neighbours 4 O at 1.49–1.63 Å
P ×2; neighbours 4 O at 1.48–1.61 Å
P ×2; neighbours 4 O at 1.50–1.58 Å
P ×2; neighbours 4 O at 1.50–1.57 Å
O ×2; neighbours 1 P at 1.50 Å, 1 Ti at 2.00 Å
O ×2; neighbours 1 P at 1.50 Å, 1 Ti at 2.00 Å
O ×2; neighbours 1 P at 1.54 Å, 2 Ti at 2.06–2.39 Å
O ×2; neighbours 1 P at 1.56 Å, 2 Ti at 2.10–2.23 Å
O ×2; neighbours 1 P at 1.50 Å, 1 Ti at 1.98 Å
O ×2; neighbours 1 P at 1.48 Å, 1 Ti at 2.08 Å
O ×2; neighbours 2 P at 1.58–1.63 Å
O ×2; neighbours 2 P at 1.57–1.61 Å
O ×2; neighbours 1 P at 1.49 Å, 1 Ti at 2.14 Å
O ×2; neighbours 1 P at 1.53 Å, 1 Ti at 1.95 Å
O ×2; neighbours 1 P at 1.55 Å, 2 Ti at 2.11–2.13 Å
O ×2; neighbours 1 P at 1.53 Å, 2 Ti at 2.08–2.16 Å
O ×2; neighbours 1 P at 1.54 Å, 2 Ti at 2.10–2.21 Å
O ×2; neighbours 1 P at 1.53 Å, 2 Ti at 2.12–2.28 Å
Volume 269.0 Å³ per formula unit, formation energy -5244 kJ/mol

### Yb2NiGe6
Space group Amm2 (No. 38), 18 atoms in the conventional cell
Cell: a = 4.016 Å, b = 3.941 Å, c = 21.241 Å
Yb ×2; neighbours 10 Ge at 2.94–3.14 Å, 6 Yb at 3.94–4.02 Å
Yb ×2; neighbours 10 Ge at 3.01–3.30 Å, 4 Ni at 3.07 Å, 6 Yb at 3.94–4.02 Å
Ni ×2; neighbours 5 Ge at 2.30–2.35 Å, 4 Yb at 3.07 Å
Ge ×2; neighbours 2 Ni at 2.35 Å, 5 Ge at 2.47–2.81 Å, 2 Yb at 3.14 Å
Ge ×2; neighbours 5 Ge at 2.47–2.81 Å, 2 Yb at 2.97 Å
Ge ×2; neighbours 2 Ni at 2.33 Å, 5 Ge at 2.48–2.81 Å, 2 Yb at 3.18 Å
Ge ×2; neighbours 5 Ge at 2.48–2.81 Å, 2 Yb at 2.97 Å
Ge ×2; neighbours 1 Ni at 2.30 Å, 2 Ge at 2.51 Å, 6 Yb at 3.01–3.14 Å
Ge ×2; neighbours 2 Ge at 2.51 Å, 6 Yb at 2.94–3.30 Å
Volume 168.1 Å³ per formula unit, formation energy -369 kJ/mol

### NiLa6Si2S14
Space group P3 (No. 143), 23 atoms in the conventional cell
Cell: a = 10.265 Å, c = 5.705 Å
La ×3; neighbours 8 S at 2.82–3.17 Å
La ×3; neighbours 8 S at 2.84–3.08 Å
Si ×1; neighbours 4 S at 2.09–2.13 Å
Si ×1; neighbours 4 S at 2.09–2.13 Å
Ni ×1; neighbours 6 S at 2.54 Å
S ×1; neighbours 1 Si at 2.09 Å, 3 La at 3.07 Å
S ×1; neighbours 1 Si at 2.09 Å, 3 La at 3.08 Å
S ×3; neighbours 1 Ni at 2.54 Å, 4 La at 2.84–3.17 Å
S ×3; neighbours 1 Ni at 2.54 Å, 4 La at 2.82–3.06 Å
S ×3; neighbours 1 Si at 2.13 Å, 3 La at 2.92–3.03 Å
S ×3; neighbours 1 Si at 2.13 Å, 3 La at 2.91–3.05 Å
Volume 520.6 Å³ per formula unit, formation energy -4307 kJ/mol

### Na4SnTe4
Space group P2_12_12_1 (No. 19), 36 atoms in the conventional cell
Cell: a = 8.670 Å, b = 8.671 Å, c = 15.621 Å
Na ×4; neighbours 5 Te at 3.11–3.39 Å, 5 Na at 3.75–4.11 Å
Na ×4; neighbours 5 Te at 3.11–3.38 Å, 5 Na at 3.75–4.10 Å
Na ×4; neighbours 5 Te at 3.11–3.38 Å, 5 Na at 3.75–4.11 Å
Na ×4; neighbours 5 Te at 3.11–3.38 Å, 5 Na at 3.75–4.11 Å
Sn ×4; neighbours 4 Te at 2.74 Å
Te ×4; neighbours 1 Sn at 2.74 Å, 5 Na at 3.11–3.38 Å
Te ×4; neighbours 1 Sn at 2.74 Å, 5 Na at 3.11–3.38 Å
Te ×4; neighbours 1 Sn at 2.74 Å, 5 Na at 3.11–3.39 Å
Te ×4; neighbours 1 Sn at 2.74 Å, 5 Na at 3.11–3.38 Å
Volume 293.6 Å³ per formula unit, formation energy -736 kJ/mol

### TmMnB4
Space group Pbam (No. 55), 24 atoms in the conventional cell
Cell: a = 5.855 Å, b = 11.316 Å, c = 3.361 Å
Tm ×4; neighbours 14 B at 2.55–2.69 Å, 4 Mn at 3.00–3.03 Å, 5 Tm at 3.36–3.71 Å
Mn ×4; neighbours 10 B at 2.22–2.26 Å, 3 Mn at 2.42–3.36 Å, 4 Tm at 3.00–3.03 Å
B ×4; neighbours 3 B at 1.70–1.72 Å, 4 Mn at 2.24 Å, 2 Tm at 2.55 Å
B ×4; neighbours 3 B at 1.71–1.79 Å, 2 Mn at 2.25 Å, 4 Tm at 2.64–2.66 Å
B ×4; neighbours 3 B at 1.72–1.80 Å, 2 Mn at 2.26 Å, 4 Tm at 2.60–2.69 Å
B ×4; neighbours 3 B at 1.79–1.80 Å, 2 Mn at 2.22 Å, 4 Tm at 2.65–2.68 Å
Volume 55.7 Å³ per formula unit, formation energy -409 kJ/mol

### LiHS
Space group Pcca (No. 54), 24 atoms in the conventional cell
Cell: a = 12.143 Å, b = 3.893 Å, c = 7.781 Å
Li ×8; neighbours 4 S at 2.46 Å
H ×4; neighbours 1 S at 1.34 Å
H ×4; neighbours 1 S at 1.34 Å
S ×4; neighbours 1 H at 1.34 Å, 4 Li at 2.46 Å
S ×4; neighbours 1 H at 1.34 Å, 4 Li at 2.47 Å
Volume 46.0 Å³ per formula unit, formation energy -261 kJ/mol

### NbHSe2
Space group P2_1 (No. 4), 8 atoms in the conventional cell
Cell: a = 3.502 Å, b = 13.006 Å, c = 3.502 Å, β = 119.99 °
Nb ×2; neighbours 6 Se at 2.56–2.61 Å
H ×2; neighbours 1 Se at 1.48 Å
Se ×2; neighbours 3 Nb at 2.61 Å
Se ×2; neighbours 1 H at 1.48 Å, 3 Nb at 2.56 Å
Volume 69.1 Å³ per formula unit, formation energy -227 kJ/mol